# Relaxed crystal structures (computed, machine-learned potential, ±0.03 eV per atom)

K2Mo7O20
Space group Pbcm (No. 57), 116 atoms in the conventional cell
Cell: a = 3.893 Å, b = 17.832 Å, c = 21.864 Å
K ×8; neighbours 9 O at 2.65–3.54 Å
Mo ×8; neighbours 6 O at 1.73–2.15 Å
Mo ×4; neighbours 6 O at 1.89–2.01 Å
Mo ×4; neighbours 7 O at 1.73–2.16 Å
Mo ×4; neighbours 6 O at 1.71–2.18 Å
Mo ×8; neighbours 6 O at 1.74–2.15 Å
O ×8; neighbours 3 Mo at 2.01–2.07 Å
O ×8; neighbours 2 Mo at 1.83–2.00 Å, 2 K at 2.87–2.92 Å
O ×8; neighbours 1 Mo at 1.73 Å, 2 K at 2.65 Å
O ×4; neighbours 2 Mo at 1.73–2.16 Å
O ×8; neighbours 2 Mo at 1.85–1.93 Å, 2 K at 2.77–2.80 Å
O ×8; neighbours 2 Mo at 1.74–2.15 Å, 1 K at 3.17 Å
O ×8; neighbours 2 Mo at 1.85–1.92 Å
O ×8; neighbours 2 Mo at 1.76–2.15 Å, 1 K at 3.54 Å
O ×8; neighbours 3 Mo at 1.99–2.12 Å
O ×4; neighbours 2 Mo at 1.89–2.01 Å, 2 K at 2.93 Å
O ×4; neighbours 3 Mo at 2.00 Å
O ×4; neighbours 2 Mo at 1.71–2.18 Å
Volume 379.5 Å³ per formula unit, formation energy -59.50 eV per formula unit

---

K2Mo2O15
Space group P-1 (No. 2), 38 atoms in the conventional cell
Cell: a = 5.933 Å, b = 10.110 Å, c = 12.086 Å, α = 72.47 °, β = 84.16 °, γ = 73.84 °
K ×2; neighbours 10 O at 2.72–3.45 Å
K ×2; neighbours 9 O at 2.67–3.46 Å
Mo ×2; neighbours 5 O at 1.71–1.98 Å
Mo ×2; neighbours 5 O at 1.71–1.95 Å
O ×2; neighbours 1 O at 1.50 Å, 1 Mo at 1.98 Å, 2 K at 2.71–2.73 Å
O ×2; neighbours 1 O at 1.50 Å, 1 Mo at 1.95 Å, 2 K at 2.77–3.33 Å
O ×2; neighbours 1 O at 1.21 Å, 2 K at 2.97–3.45 Å
O ×2; neighbours 1 O at 1.21 Å, 1 K at 3.07 Å
O ×2; neighbours 1 O at 1.49 Å, 1 Mo at 1.95 Å, 1 K at 2.72 Å
O ×2; neighbours 1 O at 1.49 Å, 1 Mo at 1.92 Å, 1 K at 2.82 Å
O ×2; neighbours 1 O at 1.20 Å, 1 K at 3.02 Å
O ×2; neighbours 1 O at 1.20 Å, 1 K at 3.12 Å
O ×2; neighbours 1 Mo at 1.71 Å, 1 K at 2.81 Å
O ×2; neighbours 1 Mo at 1.71 Å, 1 K at 2.68 Å
O ×2; neighbours 2 Mo at 1.90–1.93 Å, 1 K at 2.88 Å
O ×2; neighbours 1 Mo at 1.71 Å, 1 K at 2.67 Å
O ×2; neighbours 1 Mo at 1.72 Å, 2 K at 2.73–2.84 Å
O ×2; neighbours 1 O at 1.21 Å, 1 K at 3.46 Å
O ×2; neighbours 1 O at 1.21 Å, 1 K at 3.01 Å
Volume 331.9 Å³ per formula unit, formation energy -21.77 eV per formula unit

---

K2Mo2O15
Space group P-1 (No. 2), 38 atoms in the conventional cell
Cell: a = 6.430 Å, b = 7.780 Å, c = 14.237 Å, α = 76.34 °, β = 78.00 °, γ = 74.62 °
K ×2; neighbours 9 O at 2.68–3.47 Å
K ×2; neighbours 9 O at 2.69–3.49 Å
Mo ×2; neighbours 5 O at 1.72–1.97 Å
Mo ×2; neighbours 6 O at 1.71–2.18 Å
O ×2; neighbours 2 Mo at 1.89–1.91 Å
O ×2; neighbours 1 O at 1.20 Å, 1 K at 3.36 Å
O ×2; neighbours 1 Mo at 1.71 Å, 1 K at 2.70 Å
O ×2; neighbours 1 O at 1.21 Å
O ×2; neighbours 1 O at 1.20 Å, 1 K at 3.23 Å
O ×2; neighbours 1 O at 1.49 Å, 1 Mo at 1.92 Å, 1 K at 2.68 Å
O ×2; neighbours 1 O at 1.21 Å, 1 K at 3.41 Å
O ×2; neighbours 1 Mo at 1.72 Å, 2 K at 2.69–3.00 Å
O ×2; neighbours 1 O at 1.32 Å, 1 Mo at 2.18 Å, 1 K at 2.88 Å
O ×2; neighbours 1 O at 1.32 Å, 1 Mo at 2.08 Å, 2 K at 3.09–3.47 Å
O ×2; neighbours 1 Mo at 1.72 Å, 2 K at 2.74–2.77 Å
O ×2; neighbours 1 O at 1.31 Å, 1 Mo at 2.12 Å, 1 K at 3.49 Å
O ×2; neighbours 1 O at 1.49 Å, 1 Mo at 1.97 Å, 1 K at 2.81 Å
O ×2; neighbours 1 O at 1.31 Å, 2 K at 2.74 Å
O ×2; neighbours 1 Mo at 1.72 Å, 2 K at 2.71–2.87 Å
Volume 329.6 Å³ per formula unit, formation energy -20.40 eV per formula unit

---

K3Mo14O22
Space group P2_1/c (No. 14), 78 atoms in the conventional cell
Cell: a = 10.425 Å, b = 9.300 Å, c = 9.911 Å, β = 104.10 °
K ×2; neighbours 10 O at 2.75–2.96 Å
K ×4; neighbours 11 O at 2.65–3.12 Å
Mo ×4; neighbours 4 O at 2.01–2.09 Å, 7 Mo at 2.72–2.82 Å
Mo ×4; neighbours 5 O at 2.03–2.16 Å, 5 Mo at 2.63–2.77 Å
Mo ×4; neighbours 5 O at 1.93–2.11 Å, 4 Mo at 2.61–2.80 Å
Mo ×4; neighbours 5 O at 2.04–2.10 Å, 5 Mo at 2.63–2.82 Å
Mo ×4; neighbours 5 O at 1.91–2.21 Å, 4 Mo at 2.65–2.80 Å
Mo ×4; neighbours 4 O at 2.03–2.09 Å, 7 Mo at 2.70–2.80 Å
Mo ×4; neighbours 5 O at 1.88–2.10 Å, 4 Mo at 2.61–2.80 Å
O ×4; neighbours 3 Mo at 2.01–2.09 Å, 1 K at 2.96 Å
O ×4; neighbours 3 Mo at 1.88–2.11 Å, 1 K at 2.96 Å
O ×4; neighbours 3 Mo at 1.95–2.21 Å, 1 K at 2.80 Å
O ×4; neighbours 4 Mo at 2.08–2.16 Å, 1 K at 2.94 Å
O ×4; neighbours 3 Mo at 2.03–2.07 Å, 2 K at 2.79–3.07 Å
O ×4; neighbours 3 Mo at 2.01–2.10 Å, 2 K at 2.87–2.93 Å
O ×4; neighbours 3 Mo at 2.03–2.09 Å, 2 K at 2.80–3.12 Å
O ×4; neighbours 2 Mo at 1.93 Å, 2 K at 2.65–2.70 Å
O ×4; neighbours 3 Mo at 2.00–2.10 Å, 1 K at 2.75 Å
O ×4; neighbours 3 Mo at 1.91–2.13 Å, 1 K at 2.96 Å
O ×4; neighbours 3 Mo at 2.03–2.06 Å, 2 K at 2.72–2.75 Å
Volume 465.9 Å³ per formula unit, formation energy -74.93 eV per formula unit